Relaxed crystal structures (calculated, machine-learned potential, ±1.2 kcal/mol per atom)

### Ce7Ti4Se12O6
Space group Cm (No. 8), 58 atoms in the conventional cell
Cell: a = 28.062 Å, b = 3.845 Å, c = 11.186 Å, β = 90.52 °
Ce ×2 at 0.3052 0.5000 0.4238
Ce ×2 at 0.2020 0.0000 0.5794
Ce ×2 at 0.4316 0.0000 0.7706
Ce ×2 at 0.0628 0.5000 0.2343
Ce ×2 at 0.4408 0.5000 0.2632
Ce ×2 at 0.0534 0.0000 0.7293
Ce ×2 at 0.1762 0.5000 0.9543
Ti ×2 at 0.4971 0.0000 0.4983
Ti ×2 at 0.2943 0.5000 0.7384
Ti ×2 at 0.2134 0.0000 0.2699
Ti ×2 at 0.0001 0.0000 0.9997
Se ×2 at 0.1372 0.5000 0.7086
Se ×2 at 0.3617 0.0000 0.2872
Se ×2 at 0.3592 0.5000 0.8774
Se ×2 at 0.1397 0.0000 0.1272
Se ×2 at 0.0632 0.5000 0.9508
Se ×2 at 0.4407 0.0000 0.0448
Se ×2 at 0.1620 0.5000 0.3783
Se ×2 at 0.3386 0.0000 0.6234
Se ×2 at 0.4345 0.5000 0.5383
Se ×2 at 0.0618 0.0000 0.4600
Se ×2 at 0.2439 0.0000 0.8427
Se ×2 at 0.2532 0.5000 0.1569
O ×2 at 0.0125 0.5000 0.6653
O ×2 at 0.4843 0.0000 0.3320
O ×2 at 0.4791 0.5000 0.8362
O ×2 at 0.0213 0.0000 0.1648
O ×2 at 0.2504 0.5000 0.5978
O ×2 at 0.2528 0.0000 0.4018
Volume 603.4 Å³ per formula unit, formation energy -1662 kcal/mol

### LiSbO3
Space group Pnna (No. 52), 20 atoms in the conventional cell
Cell: a = 5.164 Å, b = 4.853 Å, c = 8.469 Å
Li ×4 at 0.2500 0.0000 0.3077
Sb ×4 at 0.2500 0.0000 0.9053
O ×8 at 0.0749 0.2924 0.4194
O ×4 at 0.9084 0.7500 0.2500
Volume 53.1 Å³ per formula unit, formation energy -225 kcal/mol

### Sr2HB11O21
Space group P2_1 (No. 4), 70 atoms in the conventional cell
Cell: a = 6.589 Å, b = 18.838 Å, c = 6.696 Å, β = 119.25 °
Sr ×2 at 0.0296 0.4852 0.9195
Sr ×2 at 0.3639 0.3686 0.6110
B ×2 at 0.8627 0.3221 0.5114
B ×2 at 0.5335 0.8477 0.7982
B ×2 at 0.0339 0.3266 0.9341
B ×2 at 0.5594 0.1322 0.1869
B ×2 at 0.2170 0.1793 0.4201
B ×2 at 0.9312 0.5011 0.3309
B ×2 at 0.6164 0.5050 0.4177
B ×2 at 0.6408 0.0236 0.3974
B ×2 at 0.9471 0.2133 0.7365
B ×2 at 0.7767 0.3467 0.1141
B ×2 at 0.4625 0.0210 0.9769
H ×2 at 0.9839 0.6763 0.8940
O ×2 at 0.8729 0.2450 0.5329
O ×2 at 0.5556 0.2052 0.1668
O ×2 at 0.0261 0.3553 0.7278
O ×2 at 0.4594 0.8467 0.9585
O ×2 at 0.5717 0.4997 0.5947
O ×2 at 0.9343 0.3416 0.3394
O ×2 at 0.8380 0.9924 0.6030
O ×2 at 0.6522 0.0997 0.3943
O ×2 at 0.0292 0.2493 0.9388
O ×2 at 0.6225 0.3480 0.4284
O ×2 at 0.8256 0.3550 0.9399
O ×2 at 0.3556 0.1781 0.6510
O ×2 at 0.6540 0.7399 0.5191
O ×2 at 0.2231 0.9939 0.8938
O ×2 at 0.4583 0.0969 0.9869
O ×2 at 0.0629 0.1443 0.2365
O ×2 at 0.9506 0.1401 0.7635
O ×2 at 0.8541 0.5110 0.4879
O ×2 at 0.5380 0.0014 0.8067
O ×2 at 0.7621 0.8554 0.8600
O ×2 at 0.3689 0.4901 0.8047
Volume 362.6 Å³ per formula unit, formation energy -2011 kcal/mol

### MgPr
Space group Pm-3m (No. 221), 2 atoms in the conventional cell
Cell: a = 3.866 Å
Pr ×1 at 0.0000 0.0000 0.0000
Mg ×1 at 0.5000 0.5000 0.5000
Volume 57.8 Å³ per formula unit, formation energy -6 kcal/mol

### V3O7F
Space group Pna2_1 (No. 33), 44 atoms in the conventional cell
Cell: a = 14.633 Å, b = 3.558 Å, c = 10.361 Å
V ×4 at 0.5408 0.4375 0.2712
V ×4 at 0.6771 0.5073 0.5660
V ×4 at 0.6590 0.4884 0.9717
O ×4 at 0.5227 0.9857 0.2450
O ×4 at 0.5737 0.5124 0.6162
O ×4 at 0.5669 0.4956 0.8763
O ×4 at 0.6170 0.4949 0.1189
O ×4 at 0.6191 0.4629 0.3817
O ×4 at 0.6979 0.9903 0.9534
O ×4 at 0.7032 0.9881 0.5325
F ×4 at 0.7343 0.4793 0.7170
Volume 134.8 Å³ per formula unit, formation energy -591 kcal/mol

### Li4V3P8O29
Space group P1 (No. 1), 88 atoms in the conventional cell
Cell: a = 9.503 Å, b = 9.546 Å, c = 13.856 Å, α = 86.17 °, β = 86.02 °, γ = 60.66 °
Li: neighbours 4 to 5 O at 1.83–2.25 Å
V: neighbours 6 O at 1.73–2.04 Å
P: neighbours 4 O at 1.46–1.62 Å
O: neighbours 1 to 2 P at 1.46–1.62 Å, 0 to 2 Li at 1.83–2.25 Å, 0 to 1 V at 1.73–2.04 Å
Volume 546.1 Å³ per formula unit, formation energy -2457 kcal/mol